# Relaxed crystal structures (calculated, from a machine-learned potential, ±0.05 eV/atom)

Mn4SbAs
Space group P4mm (No. 99), 6 atoms in the conventional cell
Cell: a = 3.909 Å, c = 6.534 Å
Mn ×2 at 0.0000 0.5000 0.0105
Mn ×1 at 0.0000 0.0000 0.6731
Mn ×1 at 0.5000 0.5000 0.3119
Sb ×1 at 0.5000 0.5000 0.7262
As ×1 at 0.0000 0.0000 0.2678
Volume 99.9 Å³ per formula unit, formation energy -0.190 eV/atom

---

Sc7Cl12
Space group R3 (No. 146), 57 atoms in the conventional cell
Cell: a = 12.895 Å, c = 8.755 Å
Sc ×3 at 0.0000 0.0000 0.4697
Sc ×9 at 0.1201 0.1652 0.8528
Sc ×9 at 0.8839 0.8411 0.1565
Cl ×9 at 0.9517 0.1252 0.6605
Cl ×9 at 0.0534 0.8613 0.3378
Cl ×9 at 0.7457 0.6448 0.3287
Cl ×9 at 0.6442 0.8948 0.6739
Volume 420.2 Å³ per formula unit, formation energy -2.029 eV/atom

---

Hg3S2F2
Space group I2_13 (No. 199), 28 atoms in the conventional cell
Cell: a = 8.061 Å
Hg ×12 at 0.7500 0.4203 0.5000
S ×8 at 0.4590 0.5410 0.0410
F ×8 at 0.7152 0.2848 0.7848
Volume 130.9 Å³ per formula unit, formation energy -0.875 eV/atom

---

Pd8Sb3
Space group R3c (No. 161), 132 atoms in the conventional cell
Cell: a = 7.783 Å, c = 41.677 Å
Sb ×6 at 0.6667 0.3333 0.3921
Sb ×6 at 0.0000 0.0000 0.4274
Sb ×6 at 0.3333 0.6667 0.4666
Sb ×18 at 0.3721 0.0789 0.4734
Pd ×18 at 0.3001 0.0054 0.3357
Pd ×6 at 0.3333 0.6667 0.6600
Pd ×6 at 0.3333 0.6667 0.3427
Pd ×18 at 0.9975 0.6413 0.3699
Pd ×18 at 0.3169 0.0067 0.4039
Pd ×6 at 0.0000 0.0000 0.3668
Pd ×6 at 0.3333 0.6667 0.4057
Pd ×18 at 0.9906 0.6329 0.4356
Volume 182.2 Å³ per formula unit, formation energy -0.343 eV/atom